Polymorphs of CaNdGa3O7 (computed, machine-learned potential, ±7 meV/atom)

a) P2_1, 161.6 Å³ per formula unit, energy above the lowest 0 meV/atom
   Ca: 7 O at 2.35–3.07 Å
   Nd: 8 O at 2.33–2.69 Å
   Ga: 4 O at 1.80–1.88 Å
   O: 1 to 2 Ga at 1.80–1.88 Å, 0 to 2 Ca at 2.35–3.07 Å, 0 to 2 Nd at 2.33–2.69 Å

b) Cmm2, 161.7 Å³ per formula unit, energy above the lowest 7 meV/atom
   Ca: 8 O at 2.41–2.97 Å
   Nd: 8 O at 2.40–2.84 Å
   Ga: 4 O at 1.80–1.85 Å
   O: 1 to 2 Ga at 1.80–1.85 Å, 0 to 2 Ca at 2.41–2.97 Å, 0 to 2 Nd at 2.40–2.84 Å